## Relaxed crystal structure (calculated, ±0.03 eV per atom)

MgZn2Ti2P2O10
Space group P1 (No. 1), 17 atoms in the conventional cell
Cell: a = 5.411 Å, b = 5.588 Å, c = 7.435 Å, α = 105.19 °, β = 108.05 °, γ = 98.88 °
Mg ×1 at 0.0779 0.8490 0.1752; neighbours 5 O at 2.00–2.38 Å
Ti ×1 at 0.5363 0.0135 0.5364; neighbours 6 O at 1.91–2.26 Å
Ti ×1 at 0.5167 0.9947 0.0103; neighbours 6 O at 1.97–2.35 Å
Zn ×1 at 0.2451 0.3587 0.7162; neighbours 4 O at 1.93–2.08 Å
Zn ×1 at 0.6556 0.6423 0.1986; neighbours 2 O at 1.96–2.08 Å
P ×1 at 0.8248 0.6446 0.7189; neighbours 4 O at 1.53–1.57 Å
P ×1 at 0.1854 0.3656 0.2760; neighbours 4 O at 1.52–1.56 Å
O ×1 at 0.5779 0.6538 0.7796; neighbours 1 P at 1.54 Å, 1 Zn at 2.08 Å, 1 Ti at 2.35 Å
O ×1 at 0.8007 0.7807 0.5634; neighbours 1 P at 1.53 Å, 1 Ti at 2.08 Å
O ×1 at 0.3804 0.3413 0.1619; neighbours 1 P at 1.55 Å, 1 Zn at 1.96 Å, 1 Ti at 2.32 Å
O ×1 at 0.2438 0.2263 0.4349; neighbours 1 P at 1.56 Å, 1 Zn at 2.02 Å, 1 Ti at 2.19 Å, 1 Mg at 2.28 Å
O ×1 at 0.2054 0.6458 0.3767; neighbours 1 P at 1.52 Å, 1 Mg at 2.12 Å, 1 Ti at 2.26 Å
O ×1 at 0.9098 0.2043 0.1242; neighbours 1 P at 1.52 Å, 1 Ti at 2.05 Å, 1 Mg at 2.38 Å
O ×1 at 0.8509 0.3635 0.6427; neighbours 1 P at 1.57 Å, 1 Zn at 2.04 Å, 1 Ti at 2.16 Å
O ×1 at 0.0912 0.7749 0.9007; neighbours 1 P at 1.55 Å, 1 Mg at 2.00 Å, 1 Ti at 2.22 Å
O ×1 at 0.4826 0.9465 0.2603; neighbours 2 Ti at 1.91–2.01 Å, 1 Mg at 2.02 Å, 1 Zn at 2.08 Å
O ×1 at 0.4329 0.1038 0.7714; neighbours 1 Zn at 1.93 Å, 2 Ti at 1.96 Å
Volume 199.4 Å³ per formula unit, formation energy -40.52 eV per formula unit